## ENiC2 (Amm2), E = Ce, Gd, Dy, Tm and Lu (calculated, machine-learned potential, ±0.05 eV/atom)

| compound | a (Å) | b (Å) | c (Å) | energy of formation (eV/atom) |
| --- | --- | --- | --- | --- |
| CeNiC2 | 3.839 | 4.532 | 6.101 | -0.373 |
| GdNiC2 | 3.626 | 4.508 | 6.042 | -0.386 |
| DyNiC2 | 3.544 | 4.497 | 6.008 | -0.412 |
| TmNiC2 | 3.461 | 4.486 | 5.971 | -0.416 |
| LuNiC2 | 3.426 | 4.475 | 5.948 | -0.406 |

## ENiGa3 (I4mm), E = Ce, Nd, Sm, Tb and Dy (±1.2 kcal/mol per atom)

CeNiGa3: a 4.199 Å; c 10.154 Å; E–Ga distance 3.10 Å; formation energy from the elements -83 kcal/mol. NdNiGa3: a 4.183 Å; c 10.181 Å; E–Ga distance 3.09 Å; formation energy from the elements -81 kcal/mol. SmNiGa3: a 4.155 Å; c 10.177 Å; E–Ga distance 3.07 Å; formation energy from the elements -79 kcal/mol. TbNiGa3: a 4.110 Å; c 10.202 Å; E–Ga distance 3.03 Å; formation energy from the elements -77 kcal/mol. DyNiGa3: a 4.096 Å; c 10.224 Å; E–Ga distance 3.03 Å; formation energy from the elements -76 kcal/mol.

## LNiGe (Pnma), L = Ce, Pr, Nd, Sm, Tb, Dy, Ho, Er and Tm

compound  a (Å)  b (Å)  c (Å)  formation energy (kcal/mol)
CeNiGe    7.238  4.332  7.191  -58
PrNiGe    7.223  4.352  7.186  -56
NdNiGe    7.161  4.328  7.210  -57
SmNiGe    7.053  4.285  7.218  -58
TbNiGe    6.919  4.233  7.222  -60
DyNiGe    6.870  4.220  7.208  -61
HoNiGe    6.829  4.209  7.195  -62
ErNiGe    6.795  4.195  7.185  -62
TmNiGe    6.762  4.184  7.174  -62

## XNiSb3 (Pbcm), X = Ce, Pr, Nd and Sm

CeNiSb3: a 12.501 Å; b 6.182 Å; c 18.312 Å; X–Sb distance 3.18 Å; formation energy -87 kcal/mol. PrNiSb3: a 12.528 Å; b 6.170 Å; c 18.289 Å; X–Sb distance 3.20 Å; formation energy -87 kcal/mol. NdNiSb3: a 12.467 Å; b 6.160 Å; c 18.254 Å; X–Sb distance 3.18 Å; formation energy -86 kcal/mol. SmNiSb3: a 12.366 Å; b 6.145 Å; c 18.200 Å; X–Sb distance 3.16 Å; formation energy -84 kcal/mol.